## Relaxed crystal structures (computed, from a machine-learned potential, ±5 kJ/mol per atom)

### ScZrRu2
Space group Imm2 (No. 44), 8 atoms in the conventional cell
Cell: a = 3.245 Å, b = 4.375 Å, c = 9.499 Å
Zr ×2 at 0.5000 0.5000 0.3854; neighbours 8 Ru at 2.73–3.28 Å, 4 Sc at 3.02–3.10 Å, 4 Zr at 3.25–4.37 Å
Sc ×2 at 0.5000 0.0000 0.6169; neighbours 8 Ru at 2.73–3.25 Å, 4 Zr at 3.02–3.10 Å, 2 Sc at 3.25 Å
Ru ×2 at 0.0000 0.5000 0.6278; neighbours 4 Sc at 2.73 Å, 6 Ru at 2.81–3.29 Å, 4 Zr at 2.82–3.28 Å
Ru ×2 at 0.0000 0.0000 0.3697; neighbours 4 Zr at 2.73 Å, 6 Ru at 2.81–3.29 Å, 4 Sc at 2.85–3.25 Å
Volume 67.4 Å³ per formula unit, formation energy -155 kJ/mol

---

### RbDyS2O8
Space group Pnna (No. 52), 48 atoms in the conventional cell
Cell: a = 9.397 Å, b = 12.938 Å, c = 5.302 Å
Rb ×4 at 0.5775 0.2500 0.7500; neighbours 14 O at 2.96–3.45 Å
Dy ×4 at 0.2500 0.5000 0.6738; neighbours 8 O at 2.33–2.44 Å
S ×8 at 0.4143 0.0866 0.2648; neighbours 4 O at 1.47 Å
O ×8 at 0.3472 0.1043 0.5113; neighbours 1 S at 1.47 Å, 1 Dy at 2.33 Å, 2 Rb at 3.14–3.45 Å
O ×8 at 0.3426 0.1466 0.0643; neighbours 1 S at 1.48 Å, 1 Dy at 2.44 Å, 2 Rb at 2.99–3.07 Å
O ×8 at 0.0657 0.3846 0.7813; neighbours 1 S at 1.47 Å, 1 Dy at 2.36 Å, 2 Rb at 3.04–3.31 Å
O ×8 at 0.9002 0.5229 0.6899; neighbours 1 S at 1.48 Å, 1 Dy at 2.41 Å, 1 Rb at 2.96 Å
Volume 161.1 Å³ per formula unit, formation energy -2760 kJ/mol

---

### LuCoSn
Space group Pnma (No. 62), 12 atoms in the conventional cell
Cell: a = 7.004 Å, b = 4.448 Å, c = 7.380 Å
Lu ×4 at 0.9869 0.7500 0.2042; neighbours 6 Co at 2.89–3.50 Å, 6 Sn at 3.04–3.27 Å, 6 Lu at 3.57–4.45 Å
Co ×4 at 0.1591 0.7500 0.5603; neighbours 4 Sn at 2.56–2.63 Å, 6 Lu at 2.89–3.50 Å, 2 Co at 3.27 Å
Sn ×4 at 0.2892 0.7500 0.8943; neighbours 4 Co at 2.56–2.63 Å, 6 Lu at 3.04–3.27 Å
Volume 57.5 Å³ per formula unit, formation energy -175 kJ/mol

---

### Mg3B2SO14
Space group Pnma (No. 62), 80 atoms in the conventional cell
Cell: a = 9.514 Å, b = 13.237 Å, c = 7.802 Å
Mg ×4 at 0.2023 0.2500 0.4438; neighbours 6 O at 1.96–2.18 Å
Mg ×8 at 0.4448 0.1338 0.7537; neighbours 6 O at 2.02–2.14 Å
B ×8 at 0.1951 0.9943 0.5455; neighbours 4 O at 1.41–1.45 Å
S ×4 at 0.5471 0.2500 0.4397; neighbours 4 O at 1.45–1.48 Å
O ×4 at 0.4027 0.2500 0.3726; neighbours 1 S at 1.47 Å, 1 Mg at 1.99 Å
O ×4 at 0.1452 0.2500 0.2022; neighbours 1 S at 1.45 Å, 1 Mg at 1.96 Å
O ×8 at 0.5682 0.1591 0.5476; neighbours 1 S at 1.48 Å, 1 Mg at 2.02 Å
O ×8 at 0.0882 0.0243 0.6623; neighbours 1 B at 1.42 Å, 1 Mg at 2.10 Å
O ×8 at 0.1941 0.0857 0.4423; neighbours 1 B at 1.45 Å, 1 Mg at 2.18 Å
O ×8 at 0.3223 0.0181 0.6351; neighbours 1 B at 1.43 Å, 1 Mg at 2.14 Å
O ×8 at 0.1680 0.8977 0.4763; neighbours 1 B at 1.41 Å, 1 Mg at 2.08 Å
O ×4 at 0.0378 0.2500 0.6081; neighbours 3 Mg at 2.02–2.08 Å
O ×4 at 0.3141 0.2500 0.6709; neighbours 3 Mg at 2.07 Å
Volume 245.6 Å³ per formula unit, formation energy -2477 kJ/mol

---

### Li4Ni3Sb5O16
Space group Pm (No. 6), 56 atoms in the conventional cell
Cell: a = 10.251 Å, b = 6.084 Å, c = 10.468 Å, β = 90.51 °
Li ×1 at 0.8923 0.5000 0.8355; neighbours 4 O at 1.96–2.07 Å
Li ×1 at 0.9048 0.0000 0.3416; neighbours 4 O at 1.91–2.05 Å
Li ×1 at 0.9875 0.5000 0.4943; neighbours 4 O at 1.76–2.10 Å
Li ×1 at 0.9807 0.0000 0.0311; neighbours 4 O at 1.77–1.99 Å
Li ×1 at 0.5063 0.5000 0.4984; neighbours 4 O at 1.92–2.10 Å
Li ×1 at 0.5038 0.0000 0.0054; neighbours 4 O at 1.94–2.09 Å
Li ×1 at 0.3621 0.0000 0.6792; neighbours 3 O at 1.92–1.99 Å
Li ×1 at 0.3748 0.5000 0.1774; neighbours 3 O at 1.90–1.97 Å
Ni ×1 at 0.2108 0.0000 0.1744; neighbours 6 O at 2.02–2.17 Å
Ni ×2 at 0.7212 0.2464 0.5809; neighbours 6 O at 2.05–2.10 Å
Ni ×1 at 0.2016 0.5000 0.6676; neighbours 6 O at 2.05–2.20 Å
Ni ×2 at 0.7282 0.7465 0.0790; neighbours 6 O at 2.00–2.22 Å
Sb ×1 at 0.5223 0.5000 0.8195; neighbours 3 O at 1.95–2.09 Å
Sb ×1 at 0.5281 0.0000 0.3210; neighbours 3 O at 1.95–2.08 Å
Sb ×1 at 0.7227 0.0000 0.8258; neighbours 6 O at 1.95–2.03 Å
Sb ×1 at 0.7335 0.5000 0.3275; neighbours 6 O at 1.92–2.06 Å
Sb ×1 at 0.9754 0.0000 0.6540; neighbours 5 O at 1.97–2.37 Å
Sb ×1 at 0.9858 0.5000 0.1585; neighbours 6 O at 1.94–2.07 Å
Sb ×2 at 0.2028 0.7468 0.9222; neighbours 6 O at 1.90–2.06 Å
Sb ×2 at 0.2126 0.2469 0.4128; neighbours 6 O at 1.91–2.15 Å
O ×1 at 0.3008 0.5000 0.0030; neighbours 1 Li at 1.97 Å, 2 Sb at 1.99 Å
O ×1 at 0.3068 0.0000 0.4969; neighbours 1 Li at 1.99 Å, 2 Sb at 1.99 Å
O ×1 at 0.0938 0.5000 0.8484; neighbours 2 Sb at 2.02 Å, 1 Li at 2.07 Å, 1 Ni at 2.20 Å
O ×1 at 0.1041 0.0000 0.3367; neighbours 2 Sb at 2.03 Å, 1 Ni at 2.03 Å, 1 Li at 2.04 Å
O ×1 at 0.3073 0.0000 0.0048; neighbours 1 Li at 2.01 Å, 1 Ni at 2.04 Å, 2 Sb at 2.06 Å
O ×1 at 0.3147 0.5000 0.4898; neighbours 1 Li at 1.97 Å, 2 Sb at 2.02 Å, 1 Ni at 2.20 Å
O ×1 at 0.8131 0.0000 0.9905; neighbours 1 Li at 1.77 Å, 1 Sb at 1.95 Å, 2 Ni at 2.00 Å
O ×1 at 0.8162 0.5000 0.4931; neighbours 1 Li at 1.76 Å, 1 Sb at 1.92 Å, 2 Ni at 2.05 Å
O ×1 at 0.0889 0.0000 0.8846; neighbours 1 Li at 1.90 Å, 2 Sb at 1.97 Å
O ×1 at 0.0955 0.5000 0.3251; neighbours 3 Sb at 2.07–2.15 Å, 1 Li at 2.10 Å
O ×1 at 0.6069 0.5000 0.6537; neighbours 1 Li at 1.92 Å, 1 Sb at 1.95 Å, 2 Ni at 2.09 Å
O ×1 at 0.6154 0.0000 0.1563; neighbours 1 Li at 1.94 Å, 1 Sb at 1.95 Å, 2 Ni at 2.09 Å
O ×1 at 0.6160 0.0000 0.6708; neighbours 1 Sb at 1.95 Å, 2 Ni at 2.08 Å
O ×1 at 0.6332 0.5000 0.1701; neighbours 1 Sb at 1.93 Å, 2 Ni at 2.03 Å
O ×1 at 0.8456 0.0000 0.5144; neighbours 1 Li at 1.91 Å, 1 Sb at 1.97 Å, 2 Ni at 2.09 Å
O ×1 at 0.8594 0.5000 0.0194; neighbours 1 Sb at 1.94 Å, 1 Li at 1.96 Å, 2 Ni at 2.11 Å
O ×2 at 0.6145 0.7634 0.9104; neighbours 2 Sb at 2.03–2.09 Å, 1 Li at 2.09 Å, 1 Ni at 2.11 Å
O ×2 at 0.6224 0.2665 0.4043; neighbours 2 Sb at 1.99–2.08 Å, 1 Li at 2.10 Å, 1 Ni at 2.10 Å
O ×2 at 0.2953 0.7467 0.7657; neighbours 1 Sb at 1.90 Å, 1 Li at 1.92 Å, 1 Ni at 2.05 Å
O ×2 at 0.3133 0.2426 0.2607; neighbours 1 Li at 1.90 Å, 1 Sb at 1.91 Å, 1 Ni at 2.02 Å
O ×2 at 0.8388 0.2229 0.7448; neighbours 2 Sb at 2.00–2.17 Å, 1 Li at 2.01 Å, 1 Ni at 2.09 Å
O ×2 at 0.8634 0.7157 0.2450; neighbours 2 Sb at 2.03–2.06 Å, 1 Li at 2.05 Å, 1 Ni at 2.22 Å
O ×2 at 0.0982 0.2817 0.5540; neighbours 1 Li at 1.85 Å, 2 Sb at 1.91–2.37 Å, 1 Ni at 2.07 Å
O ×2 at 0.0919 0.7473 0.0858; neighbours 1 Li at 1.99 Å, 2 Sb at 2.01–2.06 Å, 1 Ni at 2.17 Å
Volume 326.4 Å³ per formula unit, formation energy -4539 kJ/mol

---

### Li10Cr3P6O24F6
Space group P1 (No. 1), 49 atoms in the conventional cell
Cell: a = 6.282 Å, b = 9.757 Å, c = 9.812 Å, α = 119.71 °, β = 90.41 °, γ = 90.16 °
Li ×1 at 0.5894 0.3392 0.6691; neighbours 3 F at 2.07–2.18 Å, 3 O at 2.12–2.18 Å
Li ×1 at 0.4646 0.6817 0.8159; neighbours 4 O at 1.92–2.22 Å, 1 F at 2.05 Å
Li ×1 at 0.4811 0.1289 0.3179; neighbours 4 O at 1.92–2.15 Å, 1 F at 2.06 Å
Li ×1 at 0.3687 0.9899 0.9954; neighbours 3 O at 2.01–2.08 Å, 3 F at 2.03–2.23 Å
Li ×1 at 0.4746 0.1865 0.8686; neighbours 4 O at 1.91–2.13 Å, 1 F at 2.13 Å
Li ×1 at 0.7413 0.5030 0.5182; neighbours 1 F at 1.97 Å, 4 O at 2.01–2.16 Å
Li ×1 at 0.7383 0.4827 0.9848; neighbours 4 O at 1.94–2.20 Å, 1 F at 1.95 Å
Li ×1 at 0.0995 0.6679 0.3316; neighbours 3 O at 1.92–1.94 Å
Li ×1 at 0.5087 0.6466 0.3199; neighbours 5 O at 2.15–2.40 Å
Li ×1 at 0.7332 0.0135 0.4910; neighbours 4 O at 1.98–2.12 Å, 1 F at 2.06 Å
Cr ×1 at 0.9930 0.6719 0.8204; neighbours 4 O at 1.75–1.99 Å, 2 F at 1.85–1.90 Å
Cr ×1 at 0.0032 0.1498 0.3300; neighbours 4 O at 1.71–2.03 Å, 2 F at 1.80–1.91 Å
Cr ×1 at 0.9984 0.1814 0.8533; neighbours 4 O at 1.70–2.00 Å, 2 F at 1.81–1.89 Å
P ×1 at 0.7218 0.8283 0.1199; neighbours 4 O at 1.50–1.61 Å
P ×1 at 0.7098 0.8749 0.7031; neighbours 4 O at 1.49–1.65 Å
P ×1 at 0.7108 0.2898 0.1680; neighbours 4 O at 1.49–1.64 Å
P ×1 at 0.2534 0.4771 0.5056; neighbours 4 O at 1.49–1.59 Å
P ×1 at 0.2572 0.4971 0.9695; neighbours 4 O at 1.49–1.60 Å
P ×1 at 0.2514 0.0384 0.5329; neighbours 4 O at 1.48–1.59 Å
O ×1 at 0.2130 0.5886 0.8808; neighbours 1 P at 1.55 Å, 1 Cr at 1.84 Å, 1 Li at 2.08 Å
O ×1 at 0.9205 0.8138 0.0111; neighbours 1 P at 1.61 Å, 1 Cr at 1.75 Å
O ×1 at 0.5300 0.8327 0.0310; neighbours 1 P at 1.50 Å, 2 Li at 1.92–2.01 Å
O ×1 at 0.7581 0.7331 0.7247; neighbours 1 P at 1.53 Å, 1 Cr at 1.99 Å, 2 Li at 2.16–2.22 Å
O ×1 at 0.7616 0.9912 0.2681; neighbours 1 P at 1.55 Å, 1 Cr at 2.03 Å, 2 Li at 2.10–2.13 Å
O ×1 at 0.5285 0.9697 0.8008; neighbours 1 P at 1.49 Å, 2 Li at 1.91–2.08 Å
O ×1 at 0.9123 0.9947 0.7940; neighbours 1 P at 1.65 Å, 1 Cr at 1.70 Å
O ×1 at 0.9128 0.2010 0.1971; neighbours 1 P at 1.64 Å, 1 Cr at 1.71 Å
O ×1 at 0.2187 0.2908 0.4037; neighbours 1 P at 1.59 Å, 1 Cr at 1.80 Å, 1 Li at 2.15 Å
O ×1 at 0.5253 0.1924 0.1632; neighbours 1 P at 1.49 Å, 2 Li at 1.92–2.08 Å
O ×1 at 0.4514 0.4949 0.6021; neighbours 1 P at 1.51 Å, 3 Li at 1.98–2.12 Å
O ×1 at 0.0498 0.5321 0.6060; neighbours 1 P at 1.55 Å, 1 Cr at 1.89 Å, 1 Li at 2.08 Å
O ×1 at 0.2172 0.1239 0.7146; neighbours 1 P at 1.57 Å, 1 Cr at 1.83 Å, 1 Li at 2.08 Å
O ×1 at 0.7585 0.2693 0.0057; neighbours 1 P at 1.54 Å, 1 Cr at 2.00 Å, 2 Li at 2.13–2.20 Å
O ×1 at 0.7233 0.4589 0.2957; neighbours 1 P at 1.50 Å, 2 Li at 2.01–2.19 Å
O ×1 at 0.0493 0.3887 0.9282; neighbours 1 P at 1.60 Å, 1 Cr at 1.80 Å, 1 Li at 2.12 Å
O ×1 at 0.4513 0.3977 0.8950; neighbours 1 P at 1.51 Å, 3 Li at 1.95–2.18 Å
O ×1 at 0.7207 0.8373 0.5358; neighbours 1 P at 1.50 Å, 2 Li at 1.98–2.40 Å
O ×1 at 0.7333 0.6976 0.1592; neighbours 1 P at 1.51 Å, 2 Li at 1.94–2.35 Å
O ×1 at 0.4492 0.1123 0.5097; neighbours 1 P at 1.51 Å, 3 Li at 1.98–2.16 Å
O ×1 at 0.0450 0.0882 0.4742; neighbours 1 P at 1.59 Å, 1 Cr at 1.81 Å, 1 Li at 2.12 Å
O ×1 at 0.2686 0.5469 0.4009; neighbours 1 P at 1.49 Å, 2 Li at 1.94–2.15 Å
O ×1 at 0.2662 0.5964 0.1434; neighbours 1 P at 1.49 Å, 2 Li at 1.94–2.16 Å
O ×1 at 0.2473 0.8639 0.4583; neighbours 1 P at 1.48 Å, 1 Li at 1.92 Å
F ×1 at 0.7829 0.5288 0.8149; neighbours 1 Cr at 1.90 Å, 2 Li at 1.95–2.07 Å
F ×1 at 0.2005 0.8081 0.8223; neighbours 1 Cr at 1.85 Å, 2 Li at 2.03–2.05 Å
F ×1 at 0.2034 0.0145 0.2068; neighbours 1 Cr at 1.80 Å, 2 Li at 2.06–2.23 Å
F ×1 at 0.7871 0.2830 0.4666; neighbours 1 Cr at 1.91 Å, 2 Li at 1.97–2.18 Å
F ×1 at 0.1961 0.1780 0.9864; neighbours 1 Cr at 1.81 Å, 2 Li at 2.13–2.17 Å
F ×1 at 0.7893 0.1898 0.7179; neighbours 1 Cr at 1.89 Å, 2 Li at 2.06–2.15 Å
Volume 522.3 Å³ per formula unit, formation energy -11593 kJ/mol

---

### Ag2CuP4O12
Space group C2/c (No. 15), 76 atoms in the conventional cell
Cell: a = 9.534 Å, b = 13.102 Å, c = 7.724 Å, β = 95.51 °
Cu ×4 at 0.0000 0.6399 0.2500; neighbours 6 O at 1.94–2.47 Å
Ag ×8 at 0.3345 0.6538 0.3214; neighbours 4 O at 2.29–2.44 Å
P ×8 at 0.8678 0.4262 0.3314; neighbours 4 O at 1.48–1.60 Å
P ×8 at 0.1068 0.8528 0.1272; neighbours 4 O at 1.48–1.60 Å
O ×8 at 0.9406 0.1234 0.0561; neighbours 1 P at 1.48 Å, 2 Ag at 2.29–2.40 Å
O ×4 at 0.0000 0.3772 0.2500; neighbours 2 P at 1.60 Å
O ×8 at 0.1114 0.5381 0.1432; neighbours 1 P at 1.49 Å, 1 Cu at 1.94 Å
O ×8 at 0.7464 0.4155 0.1750; neighbours 2 P at 1.58–1.60 Å
O ×4 at 0.0000 0.9031 0.2500; neighbours 2 P at 1.60 Å
O ×8 at 0.8380 0.3609 0.4799; neighbours 1 P at 1.48 Å, 1 Ag at 2.36 Å, 1 Cu at 2.47 Å
O ×8 at 0.1306 0.7435 0.1793; neighbours 1 P at 1.50 Å, 1 Cu at 1.95 Å, 1 Ag at 2.44 Å
Volume 240.1 Å³ per formula unit, formation energy -3604 kJ/mol

---

### PrAg2Cd
Space group Fm-3m (No. 225), 16 atoms in the conventional cell
Cell: a = 7.054 Å
Pr ×4 at 0.5000 0.5000 0.5000; neighbours 8 Ag at 3.05 Å, 6 Cd at 3.53 Å, 12 Pr at 4.99 Å
Cd ×4 at 0.0000 0.0000 0.0000; neighbours 8 Ag at 3.05 Å, 6 Pr at 3.53 Å
Ag ×8 at 0.2500 0.7500 0.7500; neighbours 4 Cd at 3.05 Å, 4 Pr at 3.05 Å, 6 Ag at 3.53 Å
Volume 87.7 Å³ per formula unit, formation energy -102 kJ/mol
Same arrangement of atoms: LuPaOs2, UPd2Sb, ErRh2Zn, LuTaRu2

---

## Sc2RuJ in Fm-3m (No. 225): J = Co, Ni, Cu and Zn (±1.2 kcal/mol per atom)

compound  a (Å)  volume per formula unit (Å³)  J–Sc distance (Å)  formation energy from the elements (kcal/mol)
Sc2RuCo   6.319  63.1                          2.74               -43
Sc2RuNi   6.342  63.8                          2.75               -53
Sc2RuCu   6.418  66.1                          2.78               -40
Sc2RuZn   6.505  68.8                          2.82               -43

---

## Mixtures of solids and their lowest-energy products at 0 K

RuSe2 + 2 Mn ⟶ Ru + 2 MnSe   -207 ± 18 kJ/mol
HfCl4 + 4 Rb ⟶ Hf + 4 RbCl   -741 ± 17 kJ/mol
Dy2O3 + Na: no products of lower energy found
CaO + SiO2 ⟶ CaSiO3   -90 ± 8 kJ/mol
GaF3 + LaF3: no products of lower energy found
Er2Te3 + Ce2Te3: no products of lower energy found
BaI2 + Er: no products of lower energy found
PmCl3 + PrCl3: no products of lower energy found
TcF4 + TiF4: no products of lower energy found
AlBr3 + ZnBr2: no products of lower energy found

---

RuSe2 + SrSe: no products of lower energy found

3 HgSe + 2 Rh = 3 Hg + Rh2Se3
Formation energies (kcal/mol): HgSe -12.7; Rh 0.0; Hg 0.0; Rh2Se3 -58.3.
ΔE = 3×(0.0) + 1×(-58.3) − 3×(-12.7) − 2×(0.0) ≈ -20 ± 7 kcal/mol

HfO2 + SiO2 = HfSiO4
Formation energies (kcal/mol): HfO2 -268; SiO2 -220; HfSiO4 -494.
ΔE = 1×(-494) − 1×(-268) − 1×(-220) = -6 ± 2 kcal/mol